Relaxed crystal structures (calculated, from a machine-learned potential, ±1.2 kcal/mol per atom)

### CsNiFeF6
Space group Imma (No. 74), 36 atoms in the conventional cell
Cell: a = 7.233 Å, b = 7.340 Å, c = 10.290 Å
Cs ×4 at 0.5000 0.7500 0.6170; neighbours 18 F at 3.03–3.74 Å
Fe ×4 at 0.0000 0.5000 0.5000; neighbours 6 F at 1.91–1.95 Å
Ni ×4 at 0.7500 0.2500 0.7500; neighbours 6 F at 1.96–2.00 Å
F ×4 at 0.0000 0.7500 0.5644; neighbours 2 Fe at 1.95 Å, 3 Cs at 3.28–3.66 Å
F ×4 at 0.5000 0.2500 0.6772; neighbours 2 Ni at 1.96 Å, 3 Cs at 3.03–3.72 Å
F ×16 at 0.3104 0.4478 0.8770; neighbours 1 Fe at 1.91 Å, 1 Ni at 2.00 Å, 3 Cs at 3.16–3.74 Å
Volume 136.6 Å³ per formula unit, formation energy -553 kcal/mol

### As2S2F3
Space group Pbcm (No. 57), 56 atoms in the conventional cell
Cell: a = 5.824 Å, b = 19.920 Å, c = 9.330 Å
As ×8 at 0.0080 0.1734 0.8829; neighbours 2 S at 2.19–2.37 Å, 1 As at 2.48 Å
As ×4 at 0.9371 0.9926 0.2500; neighbours 3 S at 2.24–2.26 Å
As ×4 at 0.4866 0.6636 0.2500; neighbours 6 F at 1.72–1.74 Å
S ×4 at 0.6850 0.3635 0.2500; neighbours 1 S at 2.03 Å, 2 As at 2.37 Å
S ×4 at 0.6854 0.4653 0.2500; neighbours 1 S at 2.03 Å, 1 As at 2.26 Å
S ×8 at 0.1558 0.4249 0.0675; neighbours 2 As at 2.19–2.24 Å
F ×4 at 0.2503 0.7170 0.2500; neighbours 1 As at 1.74 Å
F ×4 at 0.7217 0.6109 0.2500; neighbours 1 As at 1.73 Å
F ×8 at 0.3858 0.2877 0.8800; neighbours 1 As at 1.72 Å
F ×8 at 0.3582 0.6156 0.3808; neighbours 1 As at 1.72 Å
Volume 135.3 Å³ per formula unit, formation energy -206 kcal/mol

### Ba2SrMgWO6
Space group P1 (No. 1), 11 atoms in the conventional cell
Cell: a = 5.875 Å, b = 5.903 Å, c = 6.523 Å, α = 67.21 °, β = 63.84 °, γ = 60.42 °
Ba ×1 at 0.1029 0.1141 0.1420; neighbours 9 O at 2.63–3.31 Å
Ba ×1 at 0.8697 0.8627 0.8488; neighbours 9 O at 2.63–3.27 Å
Sr ×1 at 0.6626 0.6597 0.4671; neighbours 6 O at 2.34–2.52 Å
Mg ×1 at 0.2992 0.2474 0.5876; neighbours 4 O at 2.03–2.08 Å
W ×1 at 0.4785 0.4846 0.0057; neighbours 6 O at 1.92–2.16 Å
O ×1 at 0.8916 0.3379 0.7691; neighbours 1 Mg at 2.04 Å, 1 W at 2.16 Å, 1 Sr at 2.49 Å, 3 Ba at 2.71–3.27 Å
O ×1 at 0.4835 0.1320 0.2703; neighbours 1 Mg at 2.08 Å, 1 W at 2.12 Å, 1 Sr at 2.46 Å, 3 Ba at 2.77–3.31 Å
O ×1 at 0.0985 0.6392 0.1899; neighbours 1 W at 1.93 Å, 1 Sr at 2.37 Å, 3 Ba at 2.67–3.22 Å
O ×1 at 0.4308 0.8766 0.7881; neighbours 1 Mg at 2.03 Å, 1 W at 2.15 Å, 1 Sr at 2.39 Å, 3 Ba at 2.63–3.18 Å
O ×1 at 0.6301 0.5457 0.1781; neighbours 1 W at 1.92 Å, 1 Sr at 2.34 Å, 3 Ba at 2.63–3.27 Å
O ×1 at 0.3651 0.4125 0.7742; neighbours 1 Mg at 2.07 Å, 1 W at 2.14 Å, 1 Sr at 2.52 Å, 3 Ba at 2.72–3.18 Å
Volume 172.4 Å³ per formula unit, formation energy -668 kcal/mol

### Al2FeO4
Space group Cm (No. 8), 168 atoms in the conventional cell
Cell: a = 9.924 Å, b = 5.735 Å, c = 28.212 Å, β = 90.08 °
Al: neighbours 4 to 6 O at 1.80–2.07 Å
Fe: neighbours 4 to 6 O at 1.94–2.12 Å
O: neighbours 2 to 4 Al at 1.80–2.07 Å, 0 to 2 Fe at 1.94–2.12 Å
Volume 66.9 Å³ per formula unit, formation energy -467 kcal/mol

### Mo2FeB2
Space group P4/mbm (No. 127), 10 atoms in the conventional cell
Cell: a = 5.765 Å, c = 3.139 Å
Fe ×2 at 0.5000 0.5000 0.0000; neighbours 4 B at 2.33 Å, 8 Mo at 2.64 Å, 2 Fe at 3.14 Å
B ×4 at 0.3880 0.8880 0.0000; neighbours 1 B at 1.83 Å, 6 Mo at 2.32 Å, 2 Fe at 2.33 Å
Mo ×4 at 0.6781 0.8219 0.5000; neighbours 6 B at 2.32 Å, 4 Fe at 2.64 Å, 7 Mo at 2.90–3.14 Å
Volume 52.1 Å³ per formula unit, formation energy -49 kcal/mol

### SrCoGdO4
Space group I4mm (No. 107), 14 atoms in the conventional cell
Cell: a = 3.728 Å, c = 11.969 Å
Sr ×2 at 0.5000 0.5000 0.1426; neighbours 9 O at 2.38–2.66 Å
Gd ×2 at 0.0000 0.0000 0.3629; neighbours 9 O at 2.29–2.65 Å
Co ×2 at 0.0000 0.0000 0.0050; neighbours 6 O at 1.87–1.99 Å
O ×2 at 0.5000 0.5000 0.3413; neighbours 1 Co at 1.96 Å, 1 Sr at 2.38 Å, 4 Gd at 2.65 Å
O ×2 at 0.0000 0.0000 0.1715; neighbours 1 Co at 1.99 Å, 1 Gd at 2.29 Å, 4 Sr at 2.66 Å
O ×4 at 0.0000 0.5000 0.4884; neighbours 2 Co at 1.87 Å, 2 Gd at 2.39 Å, 2 Sr at 2.62 Å
Volume 83.2 Å³ per formula unit, formation energy -442 kcal/mol

* * *

Relaxed crystal structure (±5 kJ/mol per atom)

Er2FeSi2
Space group C2/m (No. 12), 20 atoms in the conventional cell
Cell: a = 10.339 Å, b = 4.091 Å, c = 9.838 Å, β = 118.85 °
Er ×4 at 0.1884 0.0000 0.1081
Er ×4 at 0.4992 0.5000 0.3269
Fe ×4 at 0.2282 0.5000 0.3744
Si ×4 at 0.4962 0.0000 0.1246
Si ×4 at 0.3503 0.0000 0.4364
Volume 91.1 Å³ per formula unit, formation energy -363 kJ/mol